Crystal structure (computed, ±0.04 eV/atom)

### UNO8
Space group P-1 (No. 2), 40 atoms in the conventional cell
Cell: a = 8.066 Å, b = 9.173 Å, c = 10.202 Å, α = 63.34 °, β = 72.60 °, γ = 66.66 °
U ×2 at 0.9622 0.6215 0.2231; neighbours 8 O at 1.76–2.54 Å
U ×2 at 0.7234 0.3101 0.3762; neighbours 6 O at 1.79–2.50 Å
N ×2 at 0.8702 0.9248 0.2884; neighbours 3 O at 1.23–1.26 Å
N ×2 at 0.2627 0.5903 0.9798; neighbours 3 O at 1.25 Å
O ×2 at 0.1148 0.5009 0.3538; neighbours 1 U at 1.76 Å
O ×2 at 0.8175 0.7483 0.0870; neighbours 1 U at 1.76 Å
O ×2 at 0.8865 0.1964 0.5073; neighbours 1 U at 1.82 Å
O ×2 at 0.5064 0.2764 0.4182; neighbours 1 U at 1.79 Å
O ×2 at 0.9233 0.3562 0.2379; neighbours 2 U at 1.85–2.51 Å
O ×2 at 0.7127 0.5195 0.3869; neighbours 2 U at 1.94–2.41 Å
O ×2 at 0.7797 0.8211 0.3571; neighbours 1 N at 1.26 Å, 1 U at 2.51 Å
O ×2 at 0.0014 0.8914 0.1915; neighbours 1 N at 1.26 Å, 1 U at 2.48 Å
O ×2 at 0.8342 0.0533 0.3143; neighbours 1 N at 1.23 Å, 1 U at 2.47 Å
O ×2 at 0.2169 0.7119 0.0213; neighbours 1 N at 1.25 Å, 1 U at 2.54 Å
O ×2 at 0.1880 0.4755 0.0536; neighbours 1 N at 1.25 Å, 1 U at 2.52 Å
O ×2 at 0.3790 0.5854 0.8675; neighbours 1 N at 1.25 Å, 1 U at 2.50 Å
O ×2 at 0.5995 0.2444 0.7779; neighbours 1 O at 1.20 Å
O ×2 at 0.5540 0.8811 0.7767; neighbours 1 O at 1.21 Å
O ×2 at 0.6798 0.9133 0.6810; neighbours 1 O at 1.21 Å
O ×2 at 0.4004 0.8772 0.1067; neighbours 1 O at 1.20 Å
Volume 153.1 Å³ per formula unit, formation energy -1.187 eV/atom